Crystal structures (computed, ±0.05 eV/atom)

### CsBS3O11
Space group P2_1/c (No. 14), 64 atoms in the conventional cell
Cell: a = 10.351 Å, b = 11.283 Å, c = 8.231 Å, β = 103.41 °
Cs ×4 at 0.7571 0.3696 0.9411; neighbours 12 O at 3.06–3.65 Å
B ×4 at 0.6773 0.7737 0.0634; neighbours 4 O at 1.45–1.48 Å
S ×4 at 0.5434 0.6606 0.7924; neighbours 4 O at 1.42–1.54 Å
S ×4 at 0.2347 0.4779 0.5530; neighbours 4 O at 1.41–1.64 Å
S ×4 at 0.0723 0.3409 0.2989; neighbours 4 O at 1.41–1.61 Å
O ×4 at 0.5460 0.5394 0.7468; neighbours 1 S at 1.42 Å, 1 Cs at 3.06 Å
O ×4 at 0.5741 0.2914 0.1722; neighbours 1 S at 1.42 Å, 2 Cs at 3.11–3.14 Å
O ×4 at 0.7623 0.5145 0.2753; neighbours 1 S at 1.41 Å, 1 Cs at 3.19 Å
O ×4 at 0.7660 0.4177 0.5427; neighbours 1 S at 1.42 Å, 2 Cs at 3.34 Å
O ×4 at 0.0783 0.4263 0.1746; neighbours 1 S at 1.42 Å, 2 Cs at 3.14–3.49 Å
O ×4 at 0.9538 0.2756 0.2870; neighbours 1 S at 1.41 Å, 2 Cs at 3.10–3.27 Å
O ×4 at 0.6632 0.6783 0.9419; neighbours 1 B at 1.45 Å, 1 S at 1.54 Å, 1 Cs at 3.62 Å
O ×4 at 0.4243 0.2413 0.8437; neighbours 1 B at 1.45 Å, 1 S at 1.54 Å, 1 Cs at 3.65 Å
O ×4 at 0.3363 0.3912 0.5177; neighbours 1 B at 1.48 Å, 1 S at 1.51 Å
O ×4 at 0.1895 0.2570 0.3259; neighbours 1 B at 1.48 Å, 1 S at 1.51 Å
O ×4 at 0.0968 0.4051 0.4777; neighbours 2 S at 1.61–1.64 Å
Volume 233.8 Å³ per formula unit, formation energy -1.757 eV/atom

### GaN
Space group P1 (No. 1), 100 atoms in the conventional cell
Cell: a = 10.844 Å, b = 11.301 Å, c = 11.717 Å, α = 93.42 °, β = 91.96 °, γ = 93.68 °
Ga: neighbours 0 to 4 N at 1.86–2.38 Å, 0 to 2 Ga at 2.39–2.47 Å
N: neighbours 0 to 1 N at 1.10–1.52 Å, 0 to 4 Ga at 1.86–2.38 Å
Volume 28.6 Å³ per formula unit, formation energy 0.156 eV/atom

### NdOs4P12
Space group Im-3 (No. 204), 34 atoms in the conventional cell
Cell: a = 8.057 Å
Nd ×2 at 0.0000 0.0000 0.0000; neighbours 12 P at 3.10 Å, 8 Os at 3.49 Å
P ×24 at 0.5000 0.3573 0.1429; neighbours 2 P at 2.30 Å, 2 Os at 2.36 Å, 1 Nd at 3.10 Å
Os ×8 at 0.2500 0.2500 0.2500; neighbours 6 P at 2.36 Å, 2 Nd at 3.49 Å
Volume 261.5 Å³ per formula unit, formation energy -0.649 eV/atom
Same arrangement of atoms: NdRu4Sb12, UPt4Ge12, ThOs4As12, TbRu4P12

### Cu8GeS6
Space group Pmn2_1 (No. 31), 30 atoms in the conventional cell
Cell: a = 7.009 Å, b = 6.914 Å, c = 9.737 Å
Cu ×2 at 0.0000 0.2732 0.5252; neighbours 3 S at 2.27–2.48 Å
Cu ×4 at 0.7935 0.4730 0.7407; neighbours 3 S at 2.29–2.36 Å
Cu ×4 at 0.7955 0.8910 0.1483; neighbours 4 S at 2.31–2.59 Å
Cu ×4 at 0.7972 0.8438 0.8507; neighbours 3 S at 2.22–2.41 Å
Cu ×2 at 0.0000 0.3914 0.9706; neighbours 4 S at 2.33–2.42 Å
Ge ×2 at 0.5000 0.2471 0.9916; neighbours 4 S at 2.18–2.19 Å
S ×2 at 0.5000 0.2752 0.5048; neighbours 5 Cu at 2.22–2.33 Å
S ×4 at 0.7599 0.2432 0.1145; neighbours 1 Ge at 2.18 Å, 4 Cu at 2.34–2.47 Å
S ×2 at 0.0000 0.0054 0.3551; neighbours 1 Ge at 2.19 Å, 5 Cu at 2.33–2.59 Å
S ×2 at 0.0000 0.5015 0.3573; neighbours 1 Ge at 2.18 Å, 3 Cu at 2.27–2.36 Å
S ×2 at 0.0000 0.2163 0.7551; neighbours 6 Cu at 2.27–2.43 Å
Volume 235.9 Å³ per formula unit, formation energy -0.345 eV/atom


Crystal structure (±5 kJ/mol per atom)

### H2O
Space group Cmc2_1 (No. 36), 24 atoms in the conventional cell
Cell: a = 4.429 Å, b = 7.825 Å, c = 7.234 Å
H ×8 at 0.1765 0.2645 0.5635
H ×4 at 0.5000 0.1587 0.7775
H ×4 at 0.0000 0.4622 0.1042
O ×4 at 0.5000 0.1721 0.0192
O ×4 at 0.5000 0.1581 0.6421
Volume 31.3 Å³ per formula unit, formation energy -323 kJ/mol